Crystal structures (computed, ±5 kJ/mol per atom)

### KSmS2
Space group R-3m (No. 166), 12 atoms in the conventional cell
Cell: a = 4.103 Å, c = 21.736 Å
K ×3 at 0.0000 0.0000 0.5000; neighbours 6 S at 3.18 Å
Sm ×3 at 0.3333 0.6667 0.6667; neighbours 6 S at 2.80 Å
S ×6 at 0.6667 0.3333 0.5977; neighbours 3 Sm at 2.80 Å, 3 K at 3.18 Å
Volume 105.6 Å³ per formula unit, formation energy -825 kJ/mol

### Nd3AlSi5N10O
Space group Pba2 (No. 32), 80 atoms in the conventional cell
Cell: a = 14.187 Å, b = 14.287 Å, c = 4.844 Å
Nd ×4 at 0.8111 0.0013 0.0167; neighbours 7 N at 2.33–2.87 Å, 1 O at 2.71 Å, 1 Si at 2.78 Å
Nd ×4 at 0.9964 0.3134 0.0168; neighbours 7 N at 2.35–2.88 Å, 1 O at 2.71 Å, 1 Si at 2.83 Å
Nd ×4 at 0.7495 0.2545 0.0374; neighbours 8 N at 2.54–2.68 Å
Al ×4 at 0.8225 0.3972 0.4842; neighbours 4 N at 1.83–1.89 Å
Si ×4 at 0.3231 0.8880 0.4808; neighbours 4 N at 1.72–1.74 Å
Si ×4 at 0.1085 0.8209 0.4805; neighbours 4 N at 1.71–1.78 Å
Si ×4 at 0.6056 0.3247 0.4780; neighbours 4 N at 1.69–1.78 Å
Si ×4 at 0.9992 0.1160 0.9717; neighbours 1 O at 1.67 Å, 3 N at 1.69–1.72 Å, 1 Nd at 2.83 Å
Si ×4 at 0.8841 0.5035 0.9769; neighbours 1 O at 1.67 Å, 3 N at 1.69–1.72 Å, 1 Nd at 2.78 Å
N ×4 at 0.9977 0.1401 0.3202; neighbours 3 Si at 1.72–1.78 Å, 1 Nd at 2.88 Å
N ×4 at 0.8620 0.5104 0.3215; neighbours 2 Si at 1.70–1.73 Å, 1 Al at 1.89 Å, 1 Nd at 2.87 Å
N ×4 at 0.8013 0.8869 0.3594; neighbours 1 Si at 1.69 Å, 1 Al at 1.86 Å, 2 Nd at 2.33–2.56 Å
N ×4 at 0.8843 0.2920 0.3676; neighbours 1 Si at 1.71 Å, 1 Al at 1.83 Å, 2 Nd at 2.35–2.55 Å
N ×4 at 0.1177 0.2902 0.3676; neighbours 2 Si at 1.72–1.74 Å, 2 Nd at 2.44–2.54 Å
N ×4 at 0.2933 0.3795 0.3685; neighbours 2 Si at 1.71–1.74 Å, 2 Nd at 2.42–2.57 Å
N ×4 at 0.9002 0.1647 0.8357; neighbours 2 Si at 1.70–1.74 Å, 3 Nd at 2.67–2.79 Å
N ×4 at 0.1659 0.5970 0.8639; neighbours 1 Si at 1.69 Å, 1 Al at 1.85 Å, 3 Nd at 2.58–2.74 Å
N ×4 at 0.4028 0.6652 0.8337; neighbours 2 Si at 1.69–1.73 Å, 3 Nd at 2.64–2.85 Å
N ×4 at 0.8353 0.6023 0.8350; neighbours 2 Si at 1.72 Å, 3 Nd at 2.67–2.82 Å
O ×2 at 0.0000 0.5000 0.9228; neighbours 2 Si at 1.67 Å, 2 Nd at 2.71 Å
O ×2 at 0.0000 0.0000 0.9318; neighbours 2 Si at 1.67 Å, 2 Nd at 2.71 Å
Volume 245.5 Å³ per formula unit, formation energy -3068 kJ/mol

### Mg2CeSi2
Space group P4/mmm (No. 123), 5 atoms in the conventional cell
Cell: a = 4.239 Å, c = 5.793 Å
Ce ×1 at 0.0000 0.0000 0.0000; neighbours 8 Si at 3.21 Å, 8 Mg at 3.59 Å, 4 Ce at 4.24 Å
Mg ×2 at 0.5000 0.0000 0.5000; neighbours 4 Si at 2.75 Å, 4 Mg at 3.00 Å, 4 Ce at 3.59 Å
Si ×2 at 0.5000 0.5000 0.8011; neighbours 1 Si at 2.30 Å, 4 Mg at 2.75 Å, 4 Ce at 3.21 Å
Volume 104.1 Å³ per formula unit, formation energy -242 kJ/mol
Same arrangement of atoms: Mg2LaSi2